Polymorphs of Cs3HSe2O8 (calculated, from a machine-learned potential, ±2 kcal/mol)

a) P2_1/m, 262.8 Å³ per formula unit, energy above the lowest 0.0 kcal/mol
   Cs: 10 to 11 O at 3.00–3.95 Å
   H: 1 O at 1.02 Å
   Se: 4 O at 1.61–1.73 Å
   O: 1 Se at 1.61–1.73 Å, 3 to 4 Cs at 3.00–3.95 Å, 0 to 1 H at 1.02 Å

b) Cc, 265.1 Å³ per formula unit, energy above the lowest 0.4 kcal/mol
   Cs: 10 O at 2.97–3.64 Å
   H: 1 O at 1.03 Å
   Se: 4 O at 1.61–1.73 Å
   O: 1 Se at 1.61–1.73 Å, 3 to 4 Cs at 2.97–3.64 Å, 0 to 1 H at 1.03 Å

c) Cm, 262.6 Å³ per formula unit, energy above the lowest 0.2 kcal/mol
   Cs: 10 to 11 O at 3.03–4.04 Å
   H: 1 O at 1.03 Å
   Se: 4 O at 1.61–1.73 Å
   O: 1 Se at 1.61–1.73 Å, 3 to 4 Cs at 3.03–4.04 Å, 0 to 1 H at 1.03 Å


Polymorphs of Cs3LaCl6 (±1.5 kcal/mol)

1) Fm-3m, 421.3 Å³ per formula unit, relative energy 23.0 kcal/mol; a = 11.900 Å
   Cs: 6 to 12 Cl at 3.20–4.21 Å
   La: 6 Cl at 2.75 Å
   Cl: 1 La at 2.75 Å, 5 Cs at 3.20–4.21 Å

2) C2/c, 357.0 Å³ per formula unit, relative energy 0.0 kcal/mol; a = 27.073 Å, b = 8.213 Å, c = 13.010 Å, β = 99.2 °
   Cs: 8 to 10 Cl at 3.35–4.47 Å
   La: 6 Cl at 2.75–2.79 Å
   Cl: 1 La at 2.75–2.79 Å, 4 to 5 Cs at 3.35–4.47 Å